Relaxed crystal structures (calculated, ±1.5 kcal/mol per atom)

Ni5H2Se6Cl4O16
Space group C2/c (No. 15), 132 atoms in the conventional cell
Cell: a = 21.609 Å, b = 8.338 Å, c = 12.558 Å, β = 117.96 °
Ni ×8 at 0.8368 0.0779 0.3110; neighbours 4 O at 2.02–2.09 Å, 2 Cl at 2.32–2.40 Å
Ni ×8 at 0.7432 0.2986 0.3745; neighbours 5 O at 2.04–2.06 Å, 1 Cl at 2.35 Å
Ni ×4 at 0.5000 0.5000 0.5000; neighbours 4 O at 2.04–2.16 Å, 2 Cl at 2.39 Å
H ×8 at 0.9723 0.3506 0.5552; neighbours 1 O at 0.99 Å
Se ×8 at 0.8199 0.4316 0.2066; neighbours 3 O at 1.67–1.79 Å
Se ×8 at 0.6153 0.7969 0.5980; neighbours 3 O at 1.65–1.81 Å
Se ×8 at 0.9029 0.1995 0.5996; neighbours 3 O at 1.68–1.75 Å
Cl ×8 at 0.9406 0.1036 0.2995; neighbours 2 Ni at 2.32–2.39 Å
Cl ×8 at 0.7634 0.0749 0.0963; neighbours 2 Ni at 2.35–2.40 Å
O ×8 at 0.8147 0.3163 0.3114; neighbours 1 Se at 1.68 Å, 2 Ni at 2.04 Å
O ×8 at 0.5351 0.7282 0.5514; neighbours 1 Se at 1.65 Å, 1 Ni at 2.04 Å
O ×8 at 0.9024 0.0697 0.4957; neighbours 1 Se at 1.69 Å, 2 Ni at 2.08–2.16 Å
O ×8 at 0.7536 0.5609 0.1682; neighbours 1 Se at 1.67 Å, 2 Ni at 2.06–2.09 Å
O ×8 at 0.8350 0.8368 0.2961; neighbours 1 Se at 1.68 Å, 2 Ni at 2.02–2.04 Å
O ×8 at 0.8918 0.5579 0.3015; neighbours 2 Se at 1.79–1.81 Å
O ×8 at 0.6811 0.2431 0.4525; neighbours 1 Se at 1.68 Å, 2 Ni at 2.05 Å
O ×8 at 0.9291 0.3785 0.5590; neighbours 1 H at 0.99 Å, 1 Se at 1.75 Å
Volume 499.6 Å³ per formula unit, formation energy -792 kcal/mol

NpH6Cl2O13
Space group P2_1/c (No. 14), 88 atoms in the conventional cell
Cell: a = 5.379 Å, b = 17.837 Å, c = 10.231 Å, β = 90.43 °
Np ×4 at 0.5406 0.8577 0.8110; neighbours 7 O at 1.74–2.43 Å, 2 Cl at 3.55–3.56 Å
H ×4 at 0.8756 0.7816 0.6159; neighbours 1 O at 0.97 Å
H ×4 at 0.8129 0.7178 0.7138; neighbours 1 O at 0.97 Å
H ×4 at 0.1476 0.9035 0.0093; neighbours 1 O at 0.97 Å
H ×4 at 0.3725 0.8754 0.0925; neighbours 1 O at 0.97 Å
H ×4 at 0.6567 0.9188 0.5403; neighbours 1 O at 0.97 Å
H ×4 at 0.8820 0.9480 0.6239; neighbours 1 O at 0.97 Å
Cl ×4 at 0.2356 0.0339 0.7755; neighbours 4 O at 1.43–1.47 Å, 1 Np at 3.56 Å
Cl ×4 at 0.2655 0.6826 0.8880; neighbours 4 O at 1.42–1.48 Å, 1 Np at 3.55 Å
O ×4 at 0.2658 0.8476 0.7218; neighbours 1 Np at 1.74 Å
O ×4 at 0.8084 0.8694 0.9057; neighbours 1 Np at 1.74 Å
O ×4 at 0.4570 0.9908 0.8155; neighbours 1 Cl at 1.47 Å, 1 Np at 2.42 Å
O ×4 at 0.0354 0.0152 0.8602; neighbours 1 Cl at 1.43 Å
O ×4 at 0.1728 0.0152 0.6428; neighbours 1 Cl at 1.44 Å
O ×4 at 0.3024 0.1109 0.7870; neighbours 1 Cl at 1.43 Å
O ×4 at 0.4788 0.7348 0.9019; neighbours 1 Cl at 1.48 Å, 1 Np at 2.40 Å
O ×4 at 0.0587 0.7136 0.9558; neighbours 1 Cl at 1.43 Å
O ×4 at 0.3409 0.6127 0.9424; neighbours 1 Cl at 1.42 Å
O ×4 at 0.2059 0.6756 0.7522; neighbours 1 Cl at 1.43 Å
O ×4 at 0.7545 0.7652 0.6794; neighbours 2 H at 0.97 Å, 1 Np at 2.43 Å
O ×4 at 0.3108 0.8810 0.0038; neighbours 2 H at 0.97 Å, 1 Np at 2.37 Å
O ×4 at 0.7419 0.9137 0.6235; neighbours 2 H at 0.97 Å, 1 Np at 2.43 Å
Volume 245.4 Å³ per formula unit, formation energy -495 kcal/mol

H3ClO5
Space group P2_1/c (No. 14), 36 atoms in the conventional cell
Cell: a = 6.915 Å, b = 5.240 Å, c = 10.526 Å, β = 91.37 °
H ×4 at 0.6400 0.3259 0.8682; neighbours 1 O at 0.99 Å
H ×4 at 0.8759 0.1902 0.4013; neighbours 1 O at 0.99 Å
H ×4 at 0.7241 0.1171 0.9694; neighbours 1 O at 1.00 Å
Cl ×4 at 0.2643 0.2446 0.3479; neighbours 4 O at 1.42–1.45 Å
O ×4 at 0.1865 0.2935 0.2240; neighbours 1 Cl at 1.42 Å
O ×4 at 0.3415 0.4790 0.4020; neighbours 1 Cl at 1.45 Å
O ×4 at 0.1168 0.1454 0.4294; neighbours 1 Cl at 1.45 Å
O ×4 at 0.4184 0.4406 0.8443; neighbours 1 Cl at 1.44 Å
O ×4 at 0.7523 0.2157 0.8910; neighbours 3 H at 0.99 Å
Volume 95.3 Å³ per formula unit, formation energy -105 kcal/mol

* * *

Relaxed crystal structures (±0.05 eV per atom)

H5ClO6
Space group P1 (No. 1), 48 atoms in the conventional cell
Cell: a = 4.985 Å, b = 7.601 Å, c = 12.731 Å, α = 91.28 °, β = 90.42 °, γ = 93.58 °
H ×1 at 0.9775 0.2385 0.7486; neighbours 1 O at 1.02 Å
H ×1 at 0.4433 0.1930 0.2330; neighbours 1 O at 1.00 Å
H ×1 at 0.4895 0.7933 0.9116; neighbours 1 O at 0.97 Å
H ×1 at 0.7689 0.7221 0.4882; neighbours 1 O at 0.98 Å
H ×1 at 0.6971 0.2570 0.9862; neighbours 1 O at 1.06 Å
H ×1 at 0.4613 0.7870 0.5967; neighbours 1 O at 0.97 Å
H ×1 at 0.8191 0.7653 0.0249; neighbours 1 O at 0.97 Å
H ×1 at 0.5275 0.2179 0.8786; neighbours 1 O at 0.98 Å
H ×1 at 0.9924 0.2728 0.4365; neighbours 1 O at 0.98 Å
H ×1 at 0.9113 0.4688 0.4783; neighbours 1 O at 1.02 Å
H ×1 at 0.2835 0.7745 0.4985; neighbours 1 O at 0.97 Å
H ×1 at 0.4630 0.0599 0.5257; neighbours 1 O at 0.98 Å
H ×1 at 0.9796 0.7310 0.1239; neighbours 1 O at 0.97 Å
H ×1 at 0.5088 0.0589 0.9632; neighbours 1 O at 1.02 Å
H ×1 at 0.3021 0.8123 0.0061; neighbours 1 O at 0.98 Å
H ×1 at 0.9329 0.6983 0.3881; neighbours 1 O at 0.97 Å
H ×1 at 0.4084 0.2211 0.5993; neighbours 1 O at 0.96 Å
H ×1 at 0.7201 0.2783 0.5084; neighbours 1 O at 1.05 Å
H ×1 at 0.9472 0.4799 0.0251; neighbours 1 O at 0.98 Å
H ×1 at 0.0213 0.3048 0.0775; neighbours 1 O at 0.96 Å
Cl ×1 at 0.7043 0.5010 0.7537; neighbours 4 O at 1.42–1.49 Å
Cl ×1 at 0.0747 0.9728 0.7475; neighbours 4 O at 1.41–1.58 Å
Cl ×1 at 0.5010 0.4700 0.2447; neighbours 4 O at 1.40–1.58 Å
Cl ×1 at 0.8634 0.0087 0.2655; neighbours 4 O at 1.43–1.45 Å
O ×1 at 0.6971 0.3053 0.7605; neighbours 1 Cl at 1.49 Å
O ×1 at 0.1533 0.1771 0.7424; neighbours 1 H at 1.02 Å, 1 Cl at 1.58 Å
O ×1 at 0.4291 0.5960 0.1724; neighbours 1 Cl at 1.40 Å
O ×1 at 0.9047 0.8224 0.2653; neighbours 1 Cl at 1.44 Å
O ×1 at 0.9785 0.5639 0.7487; neighbours 1 Cl at 1.42 Å
O ×1 at 0.3297 0.9024 0.7496; neighbours 1 Cl at 1.41 Å
O ×1 at 0.3826 0.2928 0.1902; neighbours 1 H at 1.00 Å, 1 Cl at 1.58 Å
O ×1 at 0.5886 0.0354 0.2957; neighbours 1 Cl at 1.45 Å
O ×1 at 0.5765 0.5648 0.8458; neighbours 1 Cl at 1.43 Å
O ×1 at 0.9229 0.9282 0.6559; neighbours 1 Cl at 1.41 Å
O ×1 at 0.3740 0.4840 0.3431; neighbours 1 Cl at 1.41 Å
O ×1 at 0.9105 0.0731 0.1622; neighbours 1 Cl at 1.43 Å
O ×1 at 0.7810 0.4524 0.2546; neighbours 1 Cl at 1.42 Å
O ×1 at 0.0440 0.0974 0.3408; neighbours 1 Cl at 1.44 Å
O ×1 at 0.5595 0.5400 0.6607; neighbours 1 Cl at 1.43 Å
O ×1 at 0.9281 0.9489 0.8411; neighbours 1 Cl at 1.41 Å
O ×1 at 0.5217 0.1916 0.9535; neighbours 3 H at 0.98–1.06 Å
O ×1 at 0.9116 0.3378 0.4939; neighbours 3 H at 0.98–1.05 Å
O ×1 at 0.4553 0.8256 0.5249; neighbours 2 H at 0.97 Å
O ×1 at 0.9800 0.7114 0.0485; neighbours 2 H at 0.97 Å
O ×1 at 0.4747 0.8573 0.9777; neighbours 2 H at 0.97 Å
O ×1 at 0.9288 0.6680 0.4617; neighbours 2 H at 0.97 Å
O ×1 at 0.4668 0.1892 0.5298; neighbours 2 H at 0.96–0.98 Å
O ×1 at 0.9396 0.3512 0.0159; neighbours 2 H at 0.96–0.98 Å
Volume 120.3 Å³ per formula unit, formation energy -7.87 eV per formula unit

---

H13ClO6
Space group Pbcm (No. 57), 80 atoms in the conventional cell
Cell: a = 6.230 Å, b = 6.389 Å, c = 17.881 Å
H ×8 at 0.0965 0.0254 0.7060; neighbours 1 O at 0.97 Å
H ×4 at 0.2770 0.7816 0.7500; neighbours 1 O at 1.02 Å
H ×8 at 0.3984 0.5886 0.7026; neighbours 1 O at 1.02 Å
H ×8 at 0.6231 0.0559 0.5879; neighbours 1 O at 0.97 Å
H ×8 at 0.6845 0.8474 0.6263; neighbours 1 O at 0.98 Å
H ×8 at 0.9759 0.6715 0.5801; neighbours 1 O at 0.97 Å
H ×8 at 0.7841 0.5222 0.5846; neighbours 1 O at 0.97 Å
Cl ×4 at 0.2346 0.7500 0.5000
O ×4 at 0.0907 0.9355 0.7500; neighbours 2 H at 0.97 Å
O ×4 at 0.4021 0.6785 0.7500; neighbours 3 H at 1.02 Å
O ×8 at 0.4104 0.4689 0.8690; neighbours 2 H at 0.97 Å
O ×8 at 0.1434 0.1323 0.8877; neighbours 2 H at 0.97 Å
Volume 177.9 Å³ per formula unit, formation energy -21.71 eV per formula unit

---

H3ClO
Space group R3m (No. 160), 15 atoms in the conventional cell
Cell: a = 4.834 Å, c = 8.312 Å
H ×9 at 0.8935 0.4467 0.7483; neighbours 1 O at 1.00 Å
Cl ×3 at 0.6667 0.3333 0.3375
O ×3 at 0.6667 0.3333 0.7877; neighbours 3 H at 1.00 Å
Volume 56.1 Å³ per formula unit, formation energy -4.85 eV per formula unit